# Crystal structures (computed, ±5 kJ/mol per atom)

YFe2SiC
Space group Cmcm (No. 63), 20 atoms in the conventional cell
Cell: a = 3.729 Å, b = 10.490 Å, c = 6.766 Å
Y ×4 at 0.0000 0.4514 0.2500; neighbours 4 C at 2.57 Å, 3 Si at 2.94–2.96 Å, 10 Fe at 3.07–3.26 Å, 4 Y at 3.53–3.73 Å
Fe ×8 at 0.0000 0.1656 0.0626; neighbours 1 C at 1.79 Å, 3 Si at 2.36 Å, 3 Fe at 2.54–2.71 Å, 5 Y at 3.07–3.26 Å
Si ×4 at 0.5000 0.2319 0.2500; neighbours 6 Fe at 2.36 Å, 3 Y at 2.94–2.96 Å
C ×4 at 0.0000 0.0000 0.0000; neighbours 2 Fe at 1.79 Å, 4 Y at 2.57 Å
Volume 66.2 Å³ per formula unit, formation energy -249 kJ/mol

Sm11Fe12C18
Space group I-43m (No. 217), 82 atoms in the conventional cell
Cell: a = 10.272 Å
Sm ×12 at 0.5000 0.0000 0.2500; neighbours 8 C at 2.56–2.66 Å, 8 Fe at 3.02–4.21 Å, 8 Sm at 3.63–3.72 Å
Sm ×8 at 0.2040 0.2040 0.2040; neighbours 6 C at 2.65 Å, 9 Fe at 3.13–3.27 Å, 7 Sm at 3.63–3.72 Å
Sm ×2 at 0.0000 0.0000 0.0000; neighbours 12 Fe at 3.04 Å, 4 Sm at 3.63 Å
Fe ×24 at 0.2272 0.4189 0.4189; neighbours 3 C at 1.83–2.02 Å, 3 Fe at 2.36–2.79 Å, 8 Sm at 3.02–4.21 Å
C ×12 at 0.0000 0.0000 0.5680; neighbours 1 C at 1.40 Å, 2 Fe at 2.02 Å, 4 Sm at 2.66 Å
C ×24 at 0.4553 0.2449 0.2449; neighbours 2 Fe at 1.83 Å, 4 Sm at 2.56–2.66 Å
Volume 541.9 Å³ per formula unit, formation energy -971 kJ/mol
Same arrangement of atoms: Th11Ru12C18, Dy11Mn12C18

SmFeC2
Space group Amm2 (No. 38), 8 atoms in the conventional cell
Cell: a = 3.687 Å, b = 4.559 Å, c = 6.035 Å
Sm ×2 at 0.5000 0.0000 0.9950; neighbours 8 C at 2.65–2.73 Å, 8 Fe at 3.00–4.09 Å, 8 Sm at 3.69–4.56 Å
Fe ×2 at 0.0000 0.0000 0.3894; neighbours 4 C at 1.95–2.00 Å, 8 Sm at 3.00–4.09 Å
C ×4 at 0.0000 0.8470 0.7003; neighbours 1 C at 1.40 Å, 2 Fe at 1.95–2.00 Å, 4 Sm at 2.65–2.73 Å
Volume 50.7 Å³ per formula unit, formation energy -101 kJ/mol

Sm2Fe17C3
Space group R-3m (No. 166), 66 atoms in the conventional cell
Cell: a = 8.704 Å, c = 12.470 Å
Sm ×6 at 0.6667 0.3333 0.9893; neighbours 3 C at 2.52 Å, 19 Fe at 3.10–3.35 Å, 1 Sm at 3.89 Å
Fe ×9 at 0.1667 0.8333 0.8333; neighbours 10 Fe at 2.45–2.66 Å, 2 Sm at 3.35 Å
Fe ×18 at 0.2837 0.2837 0.0000; neighbours 1 C at 1.88 Å, 10 Fe at 2.45–2.74 Å, 2 Sm at 3.14 Å
Fe ×18 at 0.4956 0.5044 0.8463; neighbours 1 C at 1.92 Å, 9 Fe at 2.48–2.69 Å, 3 Sm at 3.14–3.33 Å
Fe ×6 at 0.6667 0.3333 0.2379; neighbours 13 Fe at 2.38–2.74 Å, 1 Sm at 3.10 Å
C ×9 at 0.5000 0.5000 0.0000; neighbours 4 Fe at 1.88–1.92 Å, 2 Sm at 2.52 Å
Volume 272.7 Å³ per formula unit, formation energy -89 kJ/mol
Same arrangement of atoms: Ho2Fe17C3, Tb2Fe17C3, Dy2Fe17C3, Sm2Fe17B3